# Crystal structures (calculated, from a machine-learned potential, ±0.05 eV per atom)

### KMgBiO3
Space group P1 (No. 1), 6 atoms in the conventional cell
Cell: a = 3.487 Å, b = 5.745 Å, c = 6.517 Å, α = 101.75 °, β = 91.68 °, γ = 103.69 °
K ×1 at 0.9429 0.7475 0.9419
Mg ×1 at 0.5702 0.9173 0.4292
Bi ×1 at 0.0248 0.4455 0.3964
O ×1 at 0.4179 0.6976 0.6292
O ×1 at 0.4101 0.6069 0.2004
O ×1 at 0.1341 0.0852 0.4029
Volume 123.8 Å³ per formula unit, formation energy -10.47 eV per formula unit

### KMg14BiO16
Space group P4/mmm (No. 123), 32 atoms in the conventional cell
Cell: a = 8.642 Å, c = 4.408 Å
K ×1 at 0.0000 0.0000 0.0000
Mg ×2 at 0.0000 0.5000 0.0000
Mg ×4 at 0.0000 0.2487 0.5000
Mg ×4 at 0.5000 0.2334 0.5000
Mg ×4 at 0.2411 0.2411 0.0000
Bi ×1 at 0.5000 0.5000 0.0000
O ×4 at 0.2734 0.0000 0.0000
O ×4 at 0.2366 0.5000 0.0000
O ×4 at 0.2520 0.2520 0.5000
O ×1 at 0.0000 0.0000 0.5000
O ×2 at 0.0000 0.5000 0.5000
O ×1 at 0.5000 0.5000 0.5000
Volume 329.3 Å³ per formula unit, formation energy -86.33 eV per formula unit
Same arrangement of atoms: CaMg14CdO16, SrMg14ZnO16, RbMg14YO16, NaMg14WO16

### KMg6BiO8
Space group Pm (No. 6), 16 atoms in the conventional cell
Cell: a = 3.537 Å, b = 4.130 Å, c = 13.461 Å, β = 95.15 °
K ×1 at 0.8878 0.5000 0.0908
Mg ×1 at 0.5237 0.5000 0.5352
Mg ×1 at 0.9988 0.0000 0.4612
Mg ×1 at 0.0930 0.5000 0.7597
Mg ×1 at 0.9497 0.5000 0.3156
Mg ×1 at 0.5752 0.0000 0.6840
Mg ×1 at 0.4216 0.0000 0.2357
Bi ×1 at 0.4463 0.0000 0.9283
O ×1 at 0.5729 0.5000 0.6872
O ×1 at 0.4266 0.5000 0.2456
O ×1 at 0.1033 0.0000 0.7604
O ×1 at 0.9478 0.0000 0.3110
O ×1 at 0.1922 0.5000 0.9091
O ×1 at 0.0002 0.5000 0.4656
O ×1 at 0.3364 0.0000 0.0747
O ×1 at 0.5246 0.0000 0.5358
Volume 195.8 Å³ per formula unit, formation energy -41.26 eV per formula unit

### KMg6BiO8
Space group P4/mmm (No. 123), 16 atoms in the conventional cell
Cell: a = 4.527 Å, c = 9.066 Å
K ×1 at 0.0000 0.0000 0.0000
Mg ×1 at 0.5000 0.5000 0.0000
Mg ×1 at 0.5000 0.5000 0.5000
Mg ×4 at 0.0000 0.5000 0.2269
Bi ×1 at 0.0000 0.0000 0.5000
O ×2 at 0.0000 0.0000 0.2553
O ×2 at 0.5000 0.5000 0.2504
O ×2 at 0.0000 0.5000 0.0000
O ×2 at 0.0000 0.5000 0.5000
Volume 185.8 Å³ per formula unit, formation energy -35.99 eV per formula unit
Same arrangement of atoms: Mg6ZnYO8, Mg6CuBiO8, LiMg6FeO8, Mg6CoBiO8

### KMgPrBiO6
Space group P1 (No. 1), 10 atoms in the conventional cell
Cell: a = 5.721 Å, b = 5.735 Å, c = 5.755 Å, α = 60.22 °, β = 60.33 °, γ = 61.69 °
K ×1 at 0.7360 0.7656 0.7382
Pr ×1 at 0.1462 0.3586 0.2147
Mg ×1 at 0.4840 0.5030 0.5039
Bi ×1 at 0.0013 0.0109 0.9904
O ×1 at 0.2235 0.6467 0.2838
O ×1 at 0.8423 0.2838 0.6667
O ×1 at 0.7861 0.2451 0.2548
O ×1 at 0.2471 0.7187 0.7795
O ×1 at 0.7355 0.7657 0.2148
O ×1 at 0.2981 0.2019 0.8532
Volume 135.7 Å³ per formula unit, formation energy -20.52 eV per formula unit

### K2MnBi2
Space group C2/m (No. 12), 10 atoms in the conventional cell
Cell: a = 7.646 Å, b = 4.456 Å, c = 11.436 Å, β = 90.49 °
K ×4 at 0.1743 0.0000 0.3194
Mn ×2 at 0.5000 0.0000 0.0000
Bi ×4 at 0.1640 0.0000 0.8863
Volume 194.8 Å³ per formula unit, formation energy -0.52 eV per formula unit

### KMnBi
Space group P4/nmm (No. 129), 6 atoms in the conventional cell, origin choice 2
Cell: a = 4.745 Å, c = 8.239 Å
K ×2 at 0.7500 0.7500 0.3484
Mn ×2 at 0.7500 0.2500 0.0000
Bi ×2 at 0.7500 0.7500 0.7982
Volume 92.7 Å³ per formula unit, formation energy -1.08 eV per formula unit
Same arrangement of atoms: NaZnAs, GdMnSi, PrMnSi, KMnAs

### KPrMnBiO6
Space group P1 (No. 1), 10 atoms in the conventional cell
Cell: a = 5.602 Å, b = 5.612 Å, c = 5.632 Å, α = 117.88 °, β = 119.05 °, γ = 90.82 °
K ×1 at 0.2516 0.7421 0.4947
Pr ×1 at 0.7706 0.2794 0.5088
Mn ×1 at 0.5002 0.4942 0.9947
Bi ×1 at 0.0014 0.0008 0.0001
O ×1 at 0.7670 0.2882 0.0749
O ×1 at 0.2068 0.6858 0.9242
O ×1 at 0.7682 0.8634 0.5207
O ×1 at 0.1980 0.1866 0.4837
O ×1 at 0.7034 0.6654 0.8891
O ×1 at 0.3328 0.2941 0.1089
Volume 130.0 Å³ per formula unit, formation energy -20.48 eV per formula unit